# Relaxed crystal structure (calculated, from a machine-learned potential, ±0.05 eV per atom)

Tm3Co29B10Si4
Space group P4/nmm (No. 129), 92 atoms in the conventional cell, origin choice 2
Cell: a = 11.086 Å, c = 7.781 Å
Tm ×4 at 0.5000 0.5000 0.0000; neighbours 16 Co at 2.85–3.29 Å, 4 Si at 3.18 Å
Tm ×2 at 0.2500 0.7500 0.5000; neighbours 16 Co at 2.93–3.26 Å, 4 Si at 3.23 Å, 4 B at 3.28 Å
Co ×16 at 0.5884 0.4244 0.3352; neighbours 3 B at 2.03–2.11 Å, 1 Si at 2.31 Å, 7 Co at 2.47–2.63 Å, 2 Tm at 2.91–2.93 Å
Co ×8 at 0.5209 0.7500 0.5268; neighbours 3 B at 2.07–2.12 Å, 9 Co at 2.51–2.56 Å, 1 Si at 2.53 Å, 1 Tm at 3.01 Å
Co ×8 at 0.0848 0.2500 0.9716; neighbours 3 B at 2.05–2.11 Å, 1 Si at 2.32 Å, 7 Co at 2.52–2.59 Å, 2 Tm at 2.93 Å
Co ×8 at 0.1334 0.1334 0.2484; neighbours 2 B at 2.13 Å, 9 Co at 2.48–2.63 Å, 2 Si at 2.65 Å, 1 Tm at 2.85 Å
Co ×8 at 0.1399 0.1399 0.6996; neighbours 4 B at 2.04–2.10 Å, 9 Co at 2.44–2.52 Å, 1 Tm at 3.21 Å
Co ×8 at 0.8603 0.2500 0.8878; neighbours 1 B at 1.90 Å, 3 Si at 2.36–2.40 Å, 6 Co at 2.45–2.59 Å, 3 Tm at 3.26–3.29 Å
Co ×2 at 0.7500 0.7500 0.5354; neighbours 12 Co at 2.48–2.54 Å
Si ×8 at 0.7500 0.4310 0.8255; neighbours 9 Co at 2.31–2.65 Å, 3 Tm at 3.18–3.23 Å
B ×8 at 0.9363 0.9363 0.5168; neighbours 1 B at 2.01 Å, 8 Co at 2.05–2.13 Å
B ×8 at 0.7500 0.0051 0.2635; neighbours 7 Co at 1.90–2.08 Å, 1 Tm at 3.28 Å
B ×2 at 0.7500 0.7500 0.1475; neighbours 1 B at 1.98 Å, 8 Co at 2.05–2.10 Å
B ×2 at 0.7500 0.7500 0.8936; neighbours 1 B at 1.98 Å, 8 Co at 2.11–2.14 Å
Volume 478.1 Å³ per formula unit, formation energy -17.31 eV per formula unit


# Relaxed crystal structure (±5 kJ/mol per atom)

ScTaTc2
Space group Fm-3m (No. 225), 16 atoms in the conventional cell
Cell: a = 6.369 Å
Sc ×4 at 0.0000 0.0000 0.0000
Ta ×4 at 0.5000 0.5000 0.5000
Tc ×8 at 0.2500 0.7500 0.2500
Volume 64.6 Å³ per formula unit, formation energy -121 kJ/mol
Same arrangement of atoms: V2ReOs, VCo2Sn, Sm2RuAg, Ni2CuSn